# Relaxed crystal structures (computed, ±5 kJ/mol per atom)

### CaYbGa2
Space group Fm-3m (No. 225), 16 atoms in the conventional cell
Cell: a = 7.230 Å
Ca ×4 at 0.0000 0.5000 0.5000; neighbours 8 Ga at 3.13 Å, 6 Yb at 3.62 Å
Yb ×4 at 0.0000 0.0000 0.5000; neighbours 8 Ga at 3.13 Å, 6 Ca at 3.62 Å
Ga ×8 at 0.7500 0.7500 0.7500; neighbours 4 Yb at 3.13 Å, 4 Ca at 3.13 Å
Volume 94.5 Å³ per formula unit, formation energy -177 kJ/mol

### MgMo3WTe4Se2S2
Space group Cm (No. 8), 26 atoms in the conventional cell
Cell: a = 5.796 Å, b = 3.346 Å, c = 29.571 Å, β = 90.06 °
Mg ×2 at 0.3321 0.0000 0.1238; neighbours 1 Te at 3.11 Å, 6 Mg at 3.35 Å
Te ×2 at 0.3327 0.0000 0.2291; neighbours 3 Mo at 2.68 Å, 1 Mg at 3.11 Å
Te ×2 at 0.1687 0.5000 0.0156; neighbours 3 Mo at 2.69 Å
Te ×2 at 0.1680 0.5000 0.8890; neighbours 3 Mo at 2.69 Å
Te ×2 at 0.3334 0.0000 0.3555; neighbours 3 Mo at 2.69 Å
Mo ×2 at 0.3350 0.0000 0.9523; neighbours 6 Te at 2.69 Å, 6 Mo at 3.35 Å
Mo ×2 at 0.1676 0.5000 0.7313; neighbours 6 S at 2.45 Å
Mo ×2 at 0.1664 0.5000 0.2921; neighbours 6 Te at 2.68 Å, 6 Mo at 3.35 Å
W ×2 at 0.3340 0.0000 0.5221; neighbours 6 Se at 2.54 Å
Se ×2 at 0.1676 0.5000 0.5779; neighbours 3 W at 2.54 Å
Se ×2 at 0.1670 0.5000 0.4664; neighbours 3 W at 2.54 Å
S ×2 at 0.3340 0.0000 0.6805; neighbours 3 Mo at 2.45 Å
S ×2 at 0.3346 0.0000 0.7821; neighbours 3 Mo at 2.45 Å
Volume 286.8 Å³ per formula unit, formation energy -555 kJ/mol

### CoLa7I12
Space group R3 (No. 146), 60 atoms in the conventional cell
Cell: a = 15.986 Å, c = 10.878 Å
La ×9 at 0.9548 0.1158 0.6513; neighbours 5 I at 3.24–3.37 Å
La ×9 at 0.0455 0.8838 0.3531; neighbours 5 I at 3.22–3.38 Å
La ×3 at 0.0000 0.0000 0.9782; neighbours 6 I at 3.18–3.22 Å
Co ×3 at 0.0000 0.0000 0.5002
I ×9 at 0.3149 0.2360 0.5026; neighbours 3 La at 3.22–3.38 Å
I ×9 at 0.6852 0.7622 0.4984; neighbours 3 La at 3.23–3.37 Å
I ×9 at 0.9491 0.1311 0.1535; neighbours 3 La at 3.22–3.29 Å
I ×9 at 0.0550 0.8588 0.8399; neighbours 3 La at 3.18–3.30 Å
Volume 802.5 Å³ per formula unit, formation energy -2805 kJ/mol